# Relaxed crystal structures (computed, from a machine-learned potential, ±1.2 kcal/mol per atom)

Li2DyTl
Space group Fm-3m (No. 225), 16 atoms in the conventional cell
Cell: a = 6.753 Å
Li ×8 at 0.7500 0.7500 0.7500
Dy ×4 at 0.0000 0.5000 0.0000
Tl ×4 at 0.0000 0.0000 0.0000
Volume 77.0 Å³ per formula unit, formation energy -29 kcal/mol
Same arrangement of atoms: PaNi2In

DyLu3
Space group P6_3/mmc (No. 194), 8 atoms in the conventional cell
Cell: a = 7.041 Å, c = 5.547 Å
Dy ×2 at 0.3333 0.6667 0.7500
Lu ×6 at 0.1659 0.3317 0.2500
Volume 119.1 Å³ per formula unit, formation energy 1 kcal/mol
Same arrangement of atoms: Na3Rh, MgZr3, Rb3K, Rh3Ge

Dy3Lu
Space group P6_3/mmc (No. 194), 8 atoms in the conventional cell
Cell: a = 7.072 Å, c = 5.612 Å
Dy ×6 at 0.1674 0.3349 0.2500
Lu ×2 at 0.3333 0.6667 0.7500
Volume 121.6 Å³ per formula unit, formation energy 1 kcal/mol
Same arrangement of atoms: Tl3Sn, Sr3Yb, YbAc3, Mg3Re

Mg2DyLu
Space group Fm-3m (No. 225), 16 atoms in the conventional cell
Cell: a = 7.474 Å
Dy ×4 at 0.0000 0.5000 0.0000
Lu ×4 at 0.0000 0.0000 0.0000
Mg ×8 at 0.7500 0.2500 0.7500
Volume 104.4 Å³ per formula unit, formation energy -8 kcal/mol
Same arrangement of atoms: GdDyTl2, ErTmCu2, LaEuCd2, GdTmCd2

DyLuRu2
Space group Fm-3m (No. 225), 16 atoms in the conventional cell
Cell: a = 6.667 Å
Dy ×4 at 0.0000 0.5000 0.5000
Lu ×4 at 0.0000 0.0000 0.5000
Ru ×8 at 0.7500 0.2500 0.2500
Volume 74.1 Å³ per formula unit, formation energy -33 kcal/mol
Same arrangement of atoms: SrCrW2, MgTbRh2, DyRh2Ga

DyLuTl2
Space group Fm-3m (No. 225), 16 atoms in the conventional cell
Cell: a = 7.433 Å
Dy ×4 at 0.0000 0.0000 0.0000
Lu ×4 at 0.0000 0.0000 0.5000
Tl ×8 at 0.2500 0.2500 0.7500
Volume 102.6 Å³ per formula unit, formation energy -44 kcal/mol
Same arrangement of atoms: PmNdZn2, KBaHg2, CeTmIn2, NpAu2Cd